MgJ2O4 in R3m (No. 160): J = V, Cr, Fe and Co (computed, from a machine-learned potential, ±0.03 eV/atom)

compound,a (Å),c (Å),volume per formula unit (Å³),J–O distance (Å),formation energy (eV/atom)
MgV2O4,5.912,14.618,73.8,1.91,-2.698
MgCr2O4,5.852,14.575,72.1,1.88,-2.500
MgFe2O4,5.919,14.511,73.4,1.90,-2.113
MgCo2O4,5.721,14.098,66.6,1.87,-1.787


MgT4O8 in R-3m (No. 166): T = Ti, Cr, Mn, Fe, Co and Ni

| compound | a (Å) | c (Å) | formation energy (eV/atom) |
| --- | --- | --- | --- |
| MgTi4O8 | 5.898 | 14.756 | -3.070 |
| MgCr4O8 | 5.748 | 14.586 | -2.211 |
| MgMn4O8 | 5.819 | 14.646 | -2.058 |
| MgFe4O8 | 5.692 | 14.623 | -1.613 |
| MgCo4O8 | 5.562 | 14.392 | -1.408 |
| MgNi4O8 | 5.653 | 14.517 | -1.269 |